Crystal structures (computed, ±0.03 eV per atom)

### MgCu6OF11
Space group P1 (No. 1), 19 atoms in the conventional cell
Cell: a = 5.070 Å, b = 5.550 Å, c = 8.195 Å, α = 89.99 °, β = 88.31 °, γ = 79.54 °
Mg ×1 at 0.2727 0.7760 0.4214; neighbours 5 F at 1.90–2.10 Å
Cu ×1 at 0.0271 0.0272 0.0123; neighbours 5 F at 1.86–2.32 Å
Cu ×1 at 0.5050 0.4438 0.8859; neighbours 1 O at 1.86 Å, 4 F at 1.91–2.13 Å
Cu ×1 at 0.9744 0.3587 0.6703; neighbours 1 O at 1.86 Å, 4 F at 1.94–2.29 Å
Cu ×1 at 0.5234 0.8716 0.7149; neighbours 1 O at 1.82 Å, 4 F at 1.96–2.21 Å
Cu ×1 at 0.5423 0.1685 0.3217; neighbours 5 F at 1.86–2.31 Å
Cu ×1 at 0.8916 0.5290 0.2447; neighbours 4 F at 1.88–2.25 Å
O ×1 at 0.7556 0.6073 0.7878; neighbours 3 Cu at 1.82–1.86 Å
F ×1 at 0.2225 0.2602 0.9177; neighbours 2 Cu at 1.91 Å
F ×1 at 0.7300 0.1447 0.7626; neighbours 3 Cu at 2.00–2.08 Å
F ×1 at 0.2823 0.7776 0.9060; neighbours 3 Cu at 1.91–2.08 Å
F ×1 at 0.2192 0.0547 0.5988; neighbours 2 Cu at 1.96–1.98 Å, 1 Mg at 2.10 Å
F ×1 at 0.2295 0.5585 0.5952; neighbours 1 Mg at 1.90 Å, 1 Cu at 1.94 Å
F ×1 at 0.8111 0.3043 0.4176; neighbours 3 Cu at 1.86–2.29 Å
F ×1 at 0.6365 0.8571 0.4522; neighbours 1 Mg at 2.00 Å, 2 Cu at 2.02–2.21 Å
F ×1 at 0.3358 0.4962 0.2781; neighbours 1 Mg at 1.92 Å, 2 Cu at 1.97–2.25 Å
F ×1 at 0.7385 0.2798 0.0826; neighbours 4 Cu at 1.91–2.31 Å
F ×1 at 0.2597 0.0195 0.2527; neighbours 2 Cu at 1.88–2.32 Å, 1 Mg at 1.93 Å
F ×1 at 0.8346 0.8279 0.1306; neighbours 2 Cu at 1.86–1.88 Å
Volume 226.6 Å³ per formula unit, formation energy −35.44 eV per formula unit

---

### Sr2MgCuO2F2
Space group P4mm (No. 99), 8 atoms in the conventional cell
Cell: a = 3.925 Å, c = 8.641 Å
Sr ×1 at 0.0000 0.0000 0.7606; neighbours 4 O at 2.55 Å, 4 F at 2.55 Å
Sr ×1 at 0.0000 0.0000 0.1328; neighbours 4 O at 2.53 Å
Mg ×1 at 0.5000 0.5000 0.4731; neighbours 4 F at 2.14 Å
Cu ×1 at 0.5000 0.5000 0.9536; neighbours 4 O at 1.96 Å
O ×2 at 0.5000 0.0000 0.9484; neighbours 2 Cu at 1.96 Å, 4 Sr at 2.53–2.55 Å
F ×2 at 0.0000 0.5000 0.5721; neighbours 2 Mg at 2.14 Å, 2 Sr at 2.55 Å
Volume 133.1 Å³ per formula unit, formation energy −19.84 eV per formula unit

---

### MgCu2W2O6F4
Space group P1 (No. 1), 15 atoms in the conventional cell
Cell: a = 3.826 Å, b = 5.772 Å, c = 9.922 Å, α = 86.29 °, β = 89.39 °, γ = 70.97 °
Mg ×1 at 0.2974 0.8894 0.9770; neighbours 1 F at 1.90 Å, 4 O at 1.96–2.17 Å
Cu ×1 at 0.9805 0.5365 0.4847; neighbours 2 O at 1.85 Å
Cu ×1 at 0.0002 0.4771 0.9902; neighbours 2 O at 1.84–1.88 Å
W ×1 at 0.7959 0.9668 0.7363; neighbours 4 O at 1.73–2.03 Å, 2 F at 1.88–2.00 Å
W ×1 at 0.2737 0.0520 0.2628; neighbours 4 O at 1.73–2.08 Å, 2 F at 1.93–2.15 Å
O ×1 at 0.1060 0.3127 0.3521; neighbours 1 W at 1.73 Å, 1 Cu at 1.85 Å
O ×1 at 0.8926 0.7206 0.6352; neighbours 1 W at 1.73 Å, 1 Cu at 1.85 Å
O ×1 at 0.8377 0.8015 0.9142; neighbours 1 Cu at 1.88 Å, 1 W at 1.93 Å, 2 Mg at 2.06–2.09 Å
O ×1 at 0.2603 0.9833 0.7614; neighbours 2 W at 1.83–2.03 Å, 1 Mg at 2.17 Å
O ×1 at 0.7574 0.0069 0.2637; neighbours 2 W at 1.78–2.08 Å
O ×1 at 0.1647 0.1763 0.0859; neighbours 1 Cu at 1.84 Å, 1 W at 1.85 Å, 1 Mg at 1.96 Å
F ×1 at 0.3902 0.7275 0.1526; neighbours 1 Mg at 1.90 Å, 1 W at 2.15 Å
F ×1 at 0.6119 0.2687 0.8398; neighbours 1 W at 2.00 Å
F ×1 at 0.6344 0.2005 0.5900; neighbours 1 W at 1.88 Å
F ×1 at 0.3365 0.8053 0.4101; neighbours 1 W at 1.93 Å
Volume 206.7 Å³ per formula unit, formation energy −32.72 eV per formula unit

---

### CuMnF6
Space group P-1 (No. 2), 8 atoms in the conventional cell
Cell: a = 4.782 Å, b = 4.895 Å, c = 5.134 Å, α = 63.08 °, β = 89.77 °, γ = 61.38 °
Mn ×1 at 0.5000 0.0000 0.5000; neighbours 6 F at 1.78–1.81 Å
Cu ×1 at 0.0000 0.0000 0.0000; neighbours 6 F at 1.93–2.17 Å
F ×2 at 0.1309 0.1326 0.2559; neighbours 1 Mn at 1.81 Å, 1 Cu at 1.93 Å
F ×2 at 0.2571 0.1362 0.7393; neighbours 1 Mn at 1.81 Å, 1 Cu at 1.93 Å
F ×2 at 0.4177 0.4463 0.2737; neighbours 1 Mn at 1.78 Å, 1 Cu at 2.17 Å
Volume 90.5 Å³ per formula unit, formation energy −17.48 eV per formula unit


Crystal structure (±3 kJ/mol per atom)

Cu3NF3
Space group Pm-3m (No. 221), 7 atoms in the conventional cell
Cell: a = 4.157 Å
Cu ×3 at 0.5000 0.0000 0.5000
N ×1 at 0.5000 0.5000 0.5000
F ×3 at 0.0000 0.5000 0.0000
Volume 71.9 Å³ per formula unit, formation energy -519 kJ/mol